Reactions of solids, 0 K (computed)

BeO + SrBr2 ⟶ BeBr2 + SrO   3.87 ± 0.08 eV
3 CdBr2 + 2 NdI3 ⟶ 3 CdI2 + 2 NdBr3   -2.04 ± 0.12 eV
3 Na2Se + Lu2Te3 ⟶ 3 Na2Te + Lu2Se3   -1.29 ± 0.4 eV
3 Li2O + Y2Se3 ⟶ 3 Li2Se + Y2O3   -3.35 ± 0.4 eV